Relaxed crystal structures (calculated, from a machine-learned potential, ±0.7 kcal/mol per atom)

ZnHoSb2O6
Space group P1 (No. 1), 20 atoms in the conventional cell
Cell: a = 5.543 Å, b = 6.516 Å, c = 7.981 Å, α = 81.10 °, β = 86.24 °, γ = 84.37 °
Ho ×1 at 0.0149 0.9039 0.7631; neighbours 7 O at 2.20–2.66 Å
Ho ×1 at 0.5511 0.6111 0.2620; neighbours 8 O at 2.18–3.08 Å
Zn ×1 at 0.5274 0.6616 0.7321; neighbours 4 O at 1.94–2.10 Å
Zn ×1 at 0.0050 0.8837 0.1824; neighbours 4 O at 1.92–2.15 Å
Sb ×1 at 0.9966 0.4057 0.9960; neighbours 3 O at 1.90–2.14 Å
Sb ×1 at 0.0244 0.4890 0.5240; neighbours 6 O at 1.93–2.05 Å
Sb ×1 at 0.5037 0.1327 0.4717; neighbours 3 O at 1.98–2.09 Å
Sb ×1 at 0.4754 0.0210 0.9790; neighbours 4 O at 2.00–2.45 Å
O ×1 at 0.2267 0.4345 0.3265; neighbours 1 Sb at 1.93 Å, 1 Ho at 2.22 Å
O ×1 at 0.0389 0.1151 0.9605; neighbours 2 Sb at 1.95–2.45 Å, 1 Zn at 2.15 Å, 1 Ho at 2.26 Å
O ×1 at 0.1893 0.2034 0.6197; neighbours 2 Sb at 2.05–2.09 Å, 1 Ho at 2.36 Å
O ×1 at 0.3313 0.7746 0.9171; neighbours 1 Zn at 1.97 Å, 1 Sb at 2.00 Å, 2 Ho at 2.23–3.08 Å
O ×1 at 0.2519 0.6765 0.5905; neighbours 1 Zn at 1.94 Å, 1 Sb at 1.99 Å, 2 Ho at 2.41–3.07 Å
O ×1 at 0.3386 0.9195 0.2119; neighbours 1 Zn at 1.92 Å, 1 Sb at 2.00 Å, 1 Ho at 2.22 Å
O ×1 at 0.6429 0.9625 0.6765; neighbours 1 Sb at 1.98 Å, 1 Zn at 2.10 Å, 1 Ho at 2.20 Å
O ×1 at 0.7058 0.3703 0.4909; neighbours 2 Sb at 2.03–2.04 Å, 1 Ho at 2.36 Å
O ×1 at 0.6963 0.3637 0.1186; neighbours 1 Sb at 1.90 Å, 1 Ho at 2.18 Å
O ×1 at 0.7724 0.8023 0.0306; neighbours 1 Zn at 1.99 Å, 1 Sb at 2.09 Å, 2 Ho at 2.40–2.48 Å
O ×1 at 0.8488 0.7355 0.3928; neighbours 1 Sb at 1.98 Å, 1 Zn at 1.99 Å, 1 Ho at 2.29 Å
O ×1 at 0.8585 0.5334 0.7542; neighbours 1 Zn at 1.95 Å, 2 Sb at 2.05–2.14 Å, 1 Ho at 2.66 Å
Volume 141.5 Å³ per formula unit, formation energy -481 kcal/mol

Tl2MgPb16Br18O8
Space group P1 (No. 1), 45 atoms in the conventional cell
Cell: a = 8.217 Å, b = 12.206 Å, c = 12.418 Å, α = 89.67 °, β = 88.97 °, γ = 89.97 °
Mg ×1 at 0.6732 0.7850 0.6360; neighbours 4 Br at 2.56–2.86 Å
Tl ×1 at 0.6530 0.7378 0.8573; neighbours 4 Br at 3.01–3.18 Å
Tl ×1 at 0.3355 0.2502 0.2522; neighbours 8 Br at 3.31–3.59 Å
Pb ×1 at 0.8145 0.3234 0.9759; neighbours 1 O at 2.26 Å, 6 Br at 2.90–3.51 Å
Pb ×1 at 0.3509 0.2019 0.6044; neighbours 3 O at 2.28–2.37 Å, 4 Br at 3.38–3.62 Å
Pb ×1 at 0.1830 0.6604 0.0305; neighbours 1 O at 2.25 Å, 6 Br at 2.87–3.51 Å
Pb ×1 at 0.6408 0.3949 0.6907; neighbours 3 O at 2.28–2.37 Å, 4 Br at 3.30–3.64 Å
Pb ×1 at 0.6360 0.1110 0.7953; neighbours 3 O at 2.27–2.37 Å, 4 Br at 3.32–3.53 Å
Pb ×1 at 0.6484 0.8052 0.3775; neighbours 3 O at 2.18–2.31 Å, 4 Br at 3.30–3.67 Å
Pb ×1 at 0.1800 0.8381 0.4731; neighbours 1 O at 2.23 Å, 6 Br at 2.88–3.52 Å
Pb ×1 at 0.8283 0.9848 0.1711; neighbours 1 O at 2.26 Å, 6 Br at 2.89–3.56 Å
Pb ×1 at 0.3555 0.6102 0.3071; neighbours 3 O at 2.17–2.38 Å, 4 Br at 3.40–3.71 Å
Pb ×1 at 0.1700 0.4866 0.6643; neighbours 1 O at 2.26 Å, 6 Br at 2.92–3.48 Å
Pb ×1 at 0.8125 0.1838 0.5042; neighbours 1 O at 2.26 Å, 6 Br at 2.87–3.50 Å
Pb ×1 at 0.3705 0.8828 0.1848; neighbours 3 O at 2.27–2.35 Å, 5 Br at 3.21–3.73 Å
Pb ×1 at 0.3459 0.3060 0.8836; neighbours 3 O at 2.29–2.41 Å, 3 Br at 3.15–3.48 Å
Pb ×1 at 0.1572 0.0277 0.8272; neighbours 1 O at 2.27 Å, 6 Br at 2.81–3.58 Å
Pb ×1 at 0.6749 0.6823 0.0901; neighbours 3 O at 2.41–3.05 Å, 4 Br at 3.27–3.69 Å
Pb ×1 at 0.8163 0.5305 0.2861; neighbours 1 O at 2.16 Å, 6 Br at 3.14–3.75 Å
Br ×1 at 0.9182 0.8735 0.9738; neighbours 4 Pb at 2.89–3.47 Å, 1 Tl at 3.12 Å
Br ×1 at 0.1186 0.1353 0.0318; neighbours 4 Pb at 2.88–3.47 Å, 1 Tl at 3.59 Å
Br ×1 at 0.1242 0.4464 0.1235; neighbours 4 Pb at 2.89–3.61 Å, 1 Tl at 3.37 Å
Br ×1 at 0.5764 0.4241 0.1203; neighbours 4 Pb at 2.91–3.71 Å, 1 Tl at 3.31 Å
Br ×1 at 0.3803 0.5624 0.8641; neighbours 4 Pb at 2.87–3.64 Å, 1 Tl at 3.10 Å
Br ×1 at 0.4196 0.6390 0.5755; neighbours 1 Mg at 2.86 Å, 4 Pb at 2.96–3.67 Å
Br ×1 at 0.1144 0.3810 0.4582; neighbours 4 Pb at 2.92–3.75 Å, 1 Tl at 3.50 Å
Br ×1 at 0.1226 0.0458 0.3687; neighbours 4 Pb at 2.88–3.63 Å, 1 Tl at 3.35 Å
Br ×1 at 0.5943 0.0726 0.3633; neighbours 4 Pb at 2.87–3.72 Å, 1 Tl at 3.35 Å
Br ×1 at 0.0107 0.7571 0.2659; neighbours 8 Pb at 3.11–3.67 Å
Br ×1 at 0.8739 0.9533 0.6242; neighbours 1 Mg at 2.64 Å, 4 Pb at 3.22–3.58 Å
Br ×1 at 0.4319 0.9309 0.6224; neighbours 1 Mg at 2.67 Å, 4 Pb at 3.03–3.58 Å
Br ×1 at 0.8891 0.5318 0.8728; neighbours 5 Pb at 2.90–3.69 Å, 1 Tl at 3.18 Å
Br ×1 at 0.6052 0.3688 0.4279; neighbours 4 Pb at 2.99–3.62 Å, 1 Tl at 3.46 Å
Br ×1 at 0.3735 0.8817 0.9263; neighbours 3 Pb at 2.81–3.36 Å, 1 Tl at 3.01 Å
Br ×1 at 0.8785 0.6489 0.5557; neighbours 1 Mg at 2.56 Å, 4 Pb at 3.40–3.70 Å
Br ×1 at 0.5944 0.1196 0.0612; neighbours 4 Pb at 2.89–3.73 Å, 1 Tl at 3.54 Å
Br ×1 at 0.9933 0.2558 0.7409; neighbours 8 Pb at 3.27–3.48 Å
O ×1 at 0.6246 0.2093 0.6363; neighbours 4 Pb at 2.26–2.37 Å
O ×1 at 0.3650 0.1440 0.7864; neighbours 4 Pb at 2.27–2.37 Å
O ×1 at 0.3906 0.6961 0.1404; neighbours 4 Pb at 2.25–2.41 Å
O ×1 at 0.6138 0.6359 0.3288; neighbours 4 Pb at 2.16–3.05 Å
O ×1 at 0.6419 0.8508 0.1969; neighbours 4 Pb at 2.26–2.47 Å
O ×1 at 0.3671 0.3620 0.6977; neighbours 4 Pb at 2.26–2.41 Å
O ×1 at 0.6207 0.2956 0.8518; neighbours 4 Pb at 2.26–2.37 Å
O ×1 at 0.3752 0.7986 0.3520; neighbours 4 Pb at 2.23–2.38 Å
Volume 1245.4 Å³ per formula unit, formation energy -1057 kcal/mol

NaSbO3
Space group R-3 (No. 148), 30 atoms in the conventional cell
Cell: a = 5.282 Å, c = 15.823 Å
Na ×6 at 0.6667 0.3333 0.6939; neighbours 6 O at 2.30–2.53 Å
Sb ×6 at 0.3333 0.6667 0.8274; neighbours 6 O at 1.97–2.01 Å
O ×18 at 0.6767 0.7214 0.7631; neighbours 2 Sb at 1.97–2.01 Å, 2 Na at 2.30–2.53 Å
Volume 63.7 Å³ per formula unit, formation energy -217 kcal/mol

Cu3SbS3
Space group P2_12_12_1 (No. 19), 28 atoms in the conventional cell
Cell: a = 6.501 Å, b = 7.924 Å, c = 10.253 Å
Cu ×4 at 0.4881 0.0740 0.9683; neighbours 4 S at 2.25–2.85 Å
Cu ×4 at 0.6355 0.3639 0.9082; neighbours 3 S at 2.25–2.31 Å
Cu ×4 at 0.5625 0.1733 0.5988; neighbours 3 S at 2.24–2.29 Å
Sb ×4 at 0.3830 0.7235 0.2415; neighbours 3 S at 2.45–2.48 Å
S ×4 at 0.0963 0.6746 0.5745; neighbours 4 Cu at 2.30–2.85 Å, 1 Sb at 2.48 Å
S ×4 at 0.3767 0.0512 0.7568; neighbours 3 Cu at 2.24–2.29 Å, 1 Sb at 2.46 Å
S ×4 at 0.9069 0.1691 0.5608; neighbours 3 Cu at 2.25–2.29 Å, 1 Sb at 2.45 Å
Volume 132.0 Å³ per formula unit, formation energy -52 kcal/mol

Y7Ta3O18
Space group P1 (No. 1), 56 atoms in the conventional cell
Cell: a = 6.346 Å, b = 6.395 Å, c = 18.582 Å, α = 89.31 °, β = 89.63 °, γ = 70.17 °
Y ×1 at 0.0002 0.4767 0.7049; neighbours 7 O at 2.18–2.54 Å
Y ×1 at 0.4932 0.5151 0.8026; neighbours 8 O at 2.25–2.68 Å
Y ×1 at 0.0008 0.5378 0.9011; neighbours 7 O at 2.18–2.46 Å
Y ×1 at 0.5361 0.0039 0.9001; neighbours 7 O at 2.19–2.42 Å
Y ×1 at 0.4918 0.5086 0.0006; neighbours 8 O at 2.28–2.70 Å
Y ×1 at 0.9987 0.4611 0.0986; neighbours 7 O at 2.19–2.47 Å
Y ×1 at 0.4634 0.9964 0.1019; neighbours 7 O at 2.18–2.42 Å
Y ×1 at 0.5147 0.4791 0.1988; neighbours 8 O at 2.23–2.76 Å
Y ×1 at 0.0018 0.5237 0.2966; neighbours 7 O at 2.18–2.39 Å
Y ×1 at 0.5285 0.9970 0.3024; neighbours 7 O at 2.18–2.49 Å
Y ×1 at 0.5018 0.4960 0.3946; neighbours 8 O at 2.24–2.71 Å
Y ×1 at 0.4956 0.0040 0.4993; neighbours 8 O at 2.18–2.52 Å
Y ×1 at 0.5124 0.4948 0.6067; neighbours 8 O at 2.23–2.76 Å
Y ×1 at 0.4686 0.0032 0.6991; neighbours 7 O at 2.20–2.47 Å
Ta ×1 at 0.0009 0.0069 0.7962; neighbours 6 O at 1.94–2.02 Å
Ta ×1 at 0.9989 1.0000 0.0001; neighbours 6 O at 1.94–2.00 Å
Ta ×1 at 0.9979 0.9916 0.2036; neighbours 6 O at 1.93–2.02 Å
Ta ×1 at 0.9980 0.9976 0.4056; neighbours 7 O at 1.83–2.33 Å
Ta ×1 at 0.0107 0.5379 0.5131; neighbours 7 O at 1.99–2.28 Å
Ta ×1 at 0.0003 0.0295 0.5862; neighbours 7 O at 1.97–2.17 Å
O ×1 at 0.3644 0.3684 0.6993; neighbours 4 Y at 2.18–2.41 Å
O ×1 at 0.6803 0.0746 0.7856; neighbours 1 Ta at 1.94 Å, 3 Y at 2.25–2.68 Å
O ×1 at 0.9344 0.3235 0.8127; neighbours 1 Ta at 1.95 Å, 3 Y at 2.28–2.66 Å
O ×1 at 0.0858 0.6788 0.7900; neighbours 1 Ta at 1.99 Å, 3 Y at 2.24–2.45 Å
O ×1 at 0.3253 0.9356 0.8104; neighbours 1 Ta at 1.97 Å, 3 Y at 2.28–2.54 Å
O ×1 at 0.3726 0.3715 0.9010; neighbours 4 Y at 2.22–2.30 Å
O ×1 at 0.6362 0.6412 0.8993; neighbours 4 Y at 2.18–2.36 Å
O ×1 at 0.9342 0.9403 0.8988; neighbours 2 Ta at 2.00–2.02 Å, 2 Y at 2.42–2.46 Å
O ×1 at 0.6794 0.0635 0.0137; neighbours 1 Ta at 1.94 Å, 3 Y at 2.26–2.70 Å
O ×1 at 0.9254 0.3219 0.9876; neighbours 1 Ta at 1.96 Å, 3 Y at 2.26–2.61 Å
O ×1 at 0.0789 0.6731 0.0108; neighbours 1 Ta at 1.98 Å, 3 Y at 2.27–2.48 Å
O ×1 at 0.3246 0.9259 0.9878; neighbours 1 Ta at 1.97 Å, 3 Y at 2.26–2.52 Å
O ×1 at 0.0650 0.0577 0.1010; neighbours 2 Ta at 1.99–2.02 Å, 2 Y at 2.42–2.47 Å
O ×1 at 0.3643 0.3583 0.1001; neighbours 4 Y at 2.18–2.34 Å
O ×1 at 0.6269 0.6293 0.0992; neighbours 4 Y at 2.22–2.29 Å
O ×1 at 0.6701 0.0702 0.1920; neighbours 1 Ta at 1.98 Å, 3 Y at 2.28–2.47 Å
O ×1 at 0.9135 0.3218 0.2085; neighbours 1 Ta at 2.00 Å, 3 Y at 2.28–2.39 Å
O ×1 at 0.0613 0.6802 0.1842; neighbours 1 Ta at 1.93 Å, 3 Y at 2.26–2.74 Å
O ×1 at 0.3141 0.9320 0.2159; neighbours 1 Ta at 1.93 Å, 3 Y at 2.24–2.76 Å
O ×1 at 0.3708 0.3677 0.2956; neighbours 4 Y at 2.21–2.29 Å
O ×1 at 0.6329 0.6354 0.3004; neighbours 4 Y at 2.18–2.39 Å
O ×1 at 0.9416 0.9057 0.3049; neighbours 2 Ta at 2.02–2.04 Å, 2 Y at 2.35–2.49 Å
O ×1 at 0.6455 0.1105 0.4061; neighbours 1 Ta at 2.10 Å, 3 Y at 2.18–2.33 Å
O ×1 at 0.9406 0.2758 0.3670; neighbours 1 Ta at 1.83 Å, 2 Y at 2.18–2.71 Å
O ×1 at 0.0858 0.6138 0.4123; neighbours 2 Ta at 2.02–2.33 Å, 2 Y at 2.34–2.51 Å
O ×1 at 0.3255 0.8904 0.3989; neighbours 1 Ta at 1.96 Å, 3 Y at 2.39–2.42 Å
O ×1 at 0.0743 0.1691 0.4950; neighbours 3 Ta at 2.03–2.28 Å, 1 Y at 2.52 Å
O ×1 at 0.3435 0.3900 0.5146; neighbours 1 Ta at 2.00 Å, 3 Y at 2.25–2.62 Å
O ×1 at 0.6870 0.6060 0.4925; neighbours 1 Ta at 1.99 Å, 3 Y at 2.41–2.59 Å
O ×1 at 0.9127 0.8829 0.5006; neighbours 3 Ta at 2.03–2.09 Å, 1 Y at 2.49 Å
O ×1 at 0.6793 0.0894 0.6062; neighbours 1 Ta at 1.97 Å, 3 Y at 2.35–2.47 Å
O ×1 at 0.9096 0.3617 0.5988; neighbours 2 Ta at 2.02–2.16 Å, 2 Y at 2.26–2.38 Å
O ×1 at 0.0506 0.6814 0.6055; neighbours 2 Ta at 2.01–2.17 Å, 2 Y at 2.33–2.76 Å
O ×1 at 0.3359 0.8883 0.5918; neighbours 1 Ta at 2.01 Å, 3 Y at 2.23–2.40 Å
O ×1 at 0.0627 0.0647 0.6944; neighbours 2 Ta at 1.98–2.08 Å, 2 Y at 2.47–2.54 Å
O ×1 at 0.6309 0.6383 0.7054; neighbours 4 Y at 2.21–2.30 Å
Volume 354.6 Å³ per formula unit, formation energy -2415 kcal/mol

Ba5Y3F19
Space group P1 (No. 1), 54 atoms in the conventional cell
Cell: a = 7.566 Å, b = 11.262 Å, c = 11.678 Å, α = 83.72 °, β = 72.15 °, γ = 70.94 °
Ba ×1 at 0.1840 0.5014 0.5449; neighbours 9 F at 2.55–2.80 Å
Ba ×1 at 0.4221 0.2946 0.8313; neighbours 9 F at 2.59–2.99 Å
Ba ×1 at 0.9358 0.8323 0.2986; neighbours 11 F at 2.56–3.38 Å
Ba ×1 at 0.7520 0.2941 0.1865; neighbours 9 F at 2.60–2.96 Å
Ba ×1 at 0.2663 0.1403 0.2984; neighbours 10 F at 2.61–3.02 Å
Ba ×1 at 0.7283 0.8279 0.7096; neighbours 10 F at 2.66–3.04 Å
Ba ×1 at 0.2283 0.7082 0.8471; neighbours 9 F at 2.61–2.95 Å
Ba ×1 at 0.5584 0.6986 0.1956; neighbours 9 F at 2.56–2.88 Å
Ba ×1 at 0.0496 0.1497 0.7039; neighbours 10 F at 2.63–3.10 Å
Ba ×1 at 0.7313 0.4660 0.4985; neighbours 10 F at 2.52–3.47 Å
Y ×1 at 0.6411 0.1581 0.4974; neighbours 6 F at 2.11–2.19 Å
Y ×1 at 0.1970 0.0231 0.0059; neighbours 7 F at 2.11–2.47 Å
Y ×1 at 0.7147 0.9751 0.0052; neighbours 7 F at 2.10–2.38 Å
Y ×1 at 0.8240 0.5012 0.8463; neighbours 6 F at 2.14–2.20 Å
Y ×1 at 0.1155 0.4982 0.1762; neighbours 7 F at 2.19–2.31 Å
Y ×1 at 0.3021 0.8217 0.5092; neighbours 7 F at 2.18–2.26 Å
F ×1 at 0.6070 0.1231 0.3294; neighbours 1 Y at 2.15 Å, 3 Ba at 2.65–3.38 Å
F ×1 at 0.4106 0.1550 0.6562; neighbours 1 Y at 2.13 Å, 2 Ba at 2.63–2.75 Å
F ×1 at 0.5163 0.3494 0.4394; neighbours 1 Y at 2.18 Å, 3 Ba at 2.55–2.96 Å
F ×1 at 0.2673 0.6397 0.1758; neighbours 1 Y at 2.25 Å, 2 Ba at 2.58–2.82 Å
F ×1 at 0.7272 0.2396 0.6255; neighbours 1 Y at 2.19 Å, 3 Ba at 2.71–2.81 Å
F ×1 at 0.3128 0.9403 0.8286; neighbours 1 Y at 2.17 Å, 3 Ba at 2.86–3.10 Å
F ×1 at 0.4618 0.8836 0.0342; neighbours 2 Y at 2.20–2.38 Å, 1 Ba at 2.72 Å
F ×1 at 0.8472 0.1178 0.0186; neighbours 2 Y at 2.19–2.47 Å, 1 Ba at 2.71 Å
F ×1 at 0.4145 0.1152 0.0396; neighbours 2 Y at 2.25–2.35 Å, 2 Ba at 2.89–2.99 Å
F ×1 at 0.1005 0.3710 0.7482; neighbours 1 Y at 2.18 Å, 3 Ba at 2.67–2.77 Å
F ×1 at 0.4274 0.6257 0.4328; neighbours 1 Y at 2.26 Å, 3 Ba at 2.62–2.77 Å
F ×1 at 0.0528 0.7467 0.5229; neighbours 1 Y at 2.26 Å, 3 Ba at 2.63–2.98 Å
F ×1 at 0.4167 0.4903 0.6852; neighbours 4 Ba at 2.63–2.95 Å
F ×1 at 0.1467 0.1911 0.9043; neighbours 1 Y at 2.11 Å, 2 Ba at 2.59–2.78 Å
F ×1 at 0.6302 0.9347 0.1920; neighbours 1 Y at 2.12 Å, 3 Ba at 2.82–2.98 Å
F ×1 at 0.0084 0.6208 0.7679; neighbours 1 Y at 2.19 Å, 3 Ba at 2.61–2.80 Å
F ×1 at 0.2419 0.4933 0.9782; neighbours 1 Y at 2.21 Å, 2 Ba at 2.69–2.71 Å
F ×1 at 0.7864 0.9637 0.5081; neighbours 1 Y at 2.11 Å, 2 Ba at 2.66–2.73 Å
F ×1 at 0.1004 0.3105 0.1492; neighbours 1 Y at 2.21 Å, 2 Ba at 2.60–2.71 Å
F ×1 at 0.0775 0.8893 0.6836; neighbours 1 Y at 2.23 Å, 3 Ba at 2.84–2.90 Å
F ×1 at 0.5736 0.6659 0.8752; neighbours 1 Y at 2.14 Å, 2 Ba at 2.61–2.77 Å
F ×1 at 0.2741 0.0222 0.5049; neighbours 1 Y at 2.19 Å, 2 Ba at 2.63–2.66 Å
F ×1 at 0.7689 0.4912 0.0377; neighbours 1 Y at 2.14 Å, 2 Ba at 2.68–2.85 Å
F ×1 at 0.3731 0.3607 0.2187; neighbours 1 Y at 2.21 Å, 2 Ba at 2.63–2.83 Å
F ×1 at 0.8857 0.2172 0.3822; neighbours 1 Y at 2.18 Å, 3 Ba at 2.61–2.96 Å
F ×1 at 0.0337 0.8863 0.0294; neighbours 2 Y at 2.22–2.38 Å, 2 Ba at 2.79–3.04 Å
F ×1 at 0.7045 0.0555 0.8261; neighbours 1 Y at 2.20 Å, 3 Ba at 2.83–3.03 Å
F ×1 at 0.0963 0.3033 0.5048; neighbours 4 Ba at 2.65–2.89 Å
F ×1 at 0.8010 0.4898 0.2645; neighbours 1 Y at 2.31 Å, 3 Ba at 2.62–2.69 Å
F ×1 at 0.9200 0.6813 0.1405; neighbours 1 Y at 2.19 Å, 2 Ba at 2.56–2.70 Å
F ×1 at 0.0158 0.5629 0.3670; neighbours 1 Y at 2.24 Å, 3 Ba at 2.67–2.96 Å
F ×1 at 0.8396 0.8069 0.9081; neighbours 1 Y at 2.10 Å, 2 Ba at 2.66 Å
F ×1 at 0.0486 0.0540 0.1937; neighbours 1 Y at 2.14 Å, 3 Ba at 2.77–2.92 Å
F ×1 at 0.6077 0.7921 0.3953; neighbours 1 Y at 2.22 Å, 2 Ba at 2.56–2.83 Å
F ×1 at 0.8067 0.5527 0.6618; neighbours 1 Y at 2.20 Å, 3 Ba at 2.52–3.04 Å
F ×1 at 0.7311 0.3407 0.8458; neighbours 1 Y at 2.14 Å, 2 Ba at 2.61–2.85 Å
F ×1 at 0.2498 0.8744 0.3310; neighbours 1 Y at 2.22 Å, 3 Ba at 2.70–3.02 Å
F ×1 at 0.4674 0.7520 0.6392; neighbours 1 Y at 2.18 Å, 3 Ba at 2.65–3.47 Å
Volume 447.6 Å³ per formula unit, formation energy -2660 kcal/mol